Mixtures of solids and their lowest-energy products at 0 K (calculated, from a machine-learned potential)

XeF4 + 2 TcF4 ⟶ Xe + 2 TcF6
Formation energies (kJ/mol): XeF4 -263; TcF4 -981; Xe 0; TcF6 -1227.
ΔE = 1×(0) + 2×(-1227) − 1×(-263) − 2×(-981) = -229 ± 30 kJ/mol

EuCl3 + ReCl4: no products of lower energy found

Pr2S3 + Th ⟶ 2 PrS + ThS
Formation energies (kJ/mol): Pr2S3 -1171; Th 0; PrS -456; ThS -393.
ΔE = 2×(-456) + 1×(-393) − 1×(-1171) − 1×(0) = -134 ± 50 kJ/mol

KF + Ag: no products of lower energy found

Pm2O3 + Pr2O3: no products of lower energy found

6 RhBr3 + 11 W ⟶ 9 WBr2 + 2 WRh3
Formation energies (kJ/mol): RhBr3 -200.9; W 0.0; WBr2 -151.8; WRh3 -108.0.
ΔE = 9×(-151.8) + 2×(-108.0) − 6×(-200.9) − 11×(0.0) ≈ -377 ± 70 kJ/mol

TlI + SmI3: no products of lower energy found

GeI2 + TbI3: no products of lower energy found


XeF2 + CeF4: no products of lower energy found
MnSe + ZrSe2: no products of lower energy found
BaBr2 + Au: no products of lower energy found
3 HfCl4 + 4 La -> 3 Hf + 4 LaCl3   -13.40 ± 0.4 eV
3 CoCl2 + 2 Pr -> 3 Co + 2 PrCl3   -11.82 ± 0.2 eV
3 SnO2 + 4 Y -> 3 Sn + 2 Y2O3   -21.89 ± 0.3 eV


XeF6 + 2 In → Xe + 2 InF3   -427 ± 4 kcal/mol
3 EuO + 2 Bi → EuBi2 + Eu2O3   -25 ± 4 kcal/mol
ReS2 + PdS: no products of lower energy found
ZnBr2 + HgBr2: no products of lower energy found
3 SiTe2 + 4 Y → 3 Si + 2 Y2Te3   -393 ± 11 kcal/mol
3 OsSe2 + 4 Rh → 3 Os + 2 Rh2Se3   -55 ± 11 kcal/mol
PBr5 + Au: no products of lower energy found
NH3 + LaN: no products of lower energy found


XeF4 + LuF3: no products of lower energy found
2 UF6 + 3 Mn ⟶ 3 MnF2 + 2 UF3   -11.80 ± 0.3 eV
PmI3 + GeI2: no products of lower energy found
Dy2O3 + Gd: no products of lower energy found
CeF3 + NbF5: no products of lower energy found
MgSe + MoSe2: no products of lower energy found
2 TcBr4 + Hg2Br2 ⟶ 2 HgBr2 + 2 TcBr3   -0.52 ± 0.1 eV
As2Se3 + 2 Tb ⟶ 2 As + Tb2Se3   -10.12 ± 0.3 eV


XeF6 + 6 Hg ⟶ Xe + 3 Hg2F2   -11.70 ± 0.3 eV
GaBr3 + YbBr3: no products of lower energy found
MoCl6 + 2 Gd ⟶ Mo + 2 GdCl3   -15.64 ± 0.18 eV
US3 + Li2S: no products of lower energy found


Reactions of solids, 0 K

2 XeF2 + AsF5 = Xe2AsF9
Formation energies (eV): XeF2 -1.571; AsF5 -13.223; Xe2AsF9 -16.969.
ΔE = 1×(-16.969) − 2×(-1.571) − 1×(-13.223) ≈ -0.60 ± 0.09 eV

CaO + 4 ZrO2 = CaZr4O9
Formation energies (eV): CaO -6.58; ZrO2 -11.40; CaZr4O9 -52.54.
ΔE = 1×(-52.54) − 1×(-6.58) − 4×(-11.40) = -0.36 ± 0.2 eV


Mixtures of solids and their lowest-energy products at 0 K

2 XeF6 + 2 RuF3 ⟶ XeRuF11 + XeRuF7
Formation energies (kcal/mol): XeF6 -80.1; RuF3 -152.1; XeRuF11 -312.6; XeRuF7 -259.6.
ΔE = 1×(-312.6) + 1×(-259.6) − 2×(-80.1) − 2×(-152.1) ≈ -108 ± 4 kcal/mol

TlBr + Ag: no products of lower energy found

4 Sc2Se3 + 39 Pt ⟶ 8 ScPt3 + 3 Pt5Se4
Formation energies (kcal/mol): Sc2Se3 -227.13; Pt 0.00; ScPt3 -96.67; Pt5Se4 -59.14.
ΔE = 8×(-96.67) + 3×(-59.14) − 4×(-227.13) − 39×(0.00) ≈ -42 ± 40 kcal/mol


XeF6 + BaF2: no products of lower energy found
6 CuTe + 4 Bi → Bi4Te3 + 3 Cu2Te   -0.74 ± 0.6 eV
KF + Zn: no products of lower energy found
3 Hg2I2 + 2 Ac → 6 Hg + 2 AcI3   -9.71 ± 0.3 eV
4 As2S3 + 24 K → K3As7 + 9 K2S + K3AsS3   -41.95 ± 1.4 eV
GeTe + SrTe: no products of lower energy found


XeF2 + AsF3 = Xe + AsF5
Formation energies (kJ/mol): XeF2 -152; AsF3 -869; Xe 0; AsF5 -1276.
ΔE = 1×(0) + 1×(-1276) − 1×(-152) − 1×(-869) = -255 ± 13 kJ/mol

2 HgCl2 + 2 EuCl2 = 2 EuCl3 + Hg2Cl2
Formation energies (kJ/mol): HgCl2 -230.0; EuCl2 -825.5; EuCl3 -928.4; Hg2Cl2 -263.1.
ΔE = 2×(-928.4) + 1×(-263.1) − 2×(-230.0) − 2×(-825.5) ≈ -9 ± 8 kJ/mol

SrF2 + 2 Li = Sr + 2 LiF
Formation energies (kJ/mol): SrF2 -1232; Li 0; Sr 0; LiF -620.
ΔE = 1×(0) + 2×(-620) − 1×(-1232) − 2×(0) = -8 ± 10 kJ/mol


2 XeF6 + AsF3 → XeF4 + XeAsF11   -98 ± 3 kcal/mol
As2S3 + Cr2S3: no products of lower energy found
Tm2Te3 + Sb2Te3: no products of lower energy found
YF3 + PrF3: no products of lower energy found
PmN + HoN: no products of lower energy found
YI3 + Hf: no products of lower energy found
BiF3 + MnF2: no products of lower energy found
TcF4 + Pt: no products of lower energy found